Crystal structures (calculated, from a machine-learned potential, ±3 kJ/mol per atom)

MgCu4As4S4
Space group Pm (No. 6), 13 atoms in the conventional cell
Cell: a = 5.239 Å, b = 3.769 Å, c = 12.784 Å, β = 98.79 °
Mg ×1 at 0.4030 0.0000 0.8026; neighbours 4 S at 2.51–2.73 Å, 1 As at 2.78 Å
Cu ×1 at 0.4354 0.5000 0.3353; neighbours 3 S at 2.25–2.28 Å, 1 As at 2.37 Å
Cu ×1 at 0.8661 0.0000 0.1770; neighbours 3 S at 2.29–2.31 Å, 1 As at 2.40 Å
Cu ×1 at 0.6861 0.0000 0.6353; neighbours 3 S at 2.25–2.38 Å, 1 As at 2.29 Å
Cu ×1 at 0.9163 0.5000 0.8898; neighbours 2 S at 2.22 Å, 1 As at 2.34 Å
As ×1 at 0.5451 0.0000 0.0216; neighbours 1 Cu at 2.40 Å, 2 As at 2.49 Å, 1 Mg at 2.78 Å
As ×1 at 0.2051 0.5000 0.4814; neighbours 1 S at 2.28 Å, 1 Cu at 2.37 Å, 2 As at 2.49 Å
As ×1 at 0.8989 0.0000 0.4912; neighbours 1 S at 2.22 Å, 1 Cu at 2.29 Å, 2 As at 2.49 Å
As ×1 at 0.2422 0.5000 0.0364; neighbours 1 S at 2.23 Å, 1 Cu at 2.34 Å, 2 As at 2.49 Å
S ×1 at 0.9224 0.0000 0.7981; neighbours 3 Cu at 2.22–2.25 Å, 2 Mg at 2.51–2.73 Å
S ×1 at 0.6767 0.0000 0.3292; neighbours 1 As at 2.22 Å, 3 Cu at 2.28–2.31 Å
S ×1 at 0.1181 0.5000 0.1956; neighbours 1 As at 2.23 Å, 3 Cu at 2.25–2.29 Å
S ×1 at 0.4180 0.5000 0.6510; neighbours 1 As at 2.28 Å, 2 Cu at 2.38 Å, 2 Mg at 2.71 Å
Volume 249.5 Å³ per formula unit, formation energy -399 kJ/mol

CsPbI2Br
Space group P4/mmm (No. 123), 5 atoms in the conventional cell
Cell: a = 6.230 Å, c = 5.828 Å
Cs ×1 at 0.0000 0.0000 0.5000; neighbours 8 I at 4.27 Å, 4 Br at 4.41 Å
Pb ×1 at 0.5000 0.5000 0.0000; neighbours 2 Br at 2.91 Å, 4 I at 3.11 Å
I ×2 at 0.0000 0.5000 0.0000; neighbours 2 Pb at 3.11 Å, 4 Cs at 4.27 Å
Br ×1 at 0.5000 0.5000 0.5000; neighbours 2 Pb at 2.91 Å, 4 Cs at 4.41 Å
Volume 226.2 Å³ per formula unit, formation energy -561 kJ/mol
Same arrangement of atoms: SrCrHO2, SrWNO2